WP2O8 polymorphs (computed, ±7 kJ/mol)

1) P2_1/c, 154.3 Å³ per formula unit, energy above the lowest 24.1 kJ/mol; a = 4.791 Å, b = 12.837 Å, c = 10.690 Å, β = 110.1 °
   P: 4 O at 1.45–1.61 Å
   W: 6 O at 1.68–2.17 Å
   O: 0 to 2 P at 1.45–1.61 Å, 0 to 1 W at 1.68–2.17 Å

2) Pnma, 140.8 Å³ per formula unit, energy above the lowest 6.5 kJ/mol; a = 16.554 Å, b = 5.151 Å, c = 6.604 Å
   P: 4 O at 1.45–1.58 Å
   W: 6 O at 1.68–2.14 Å
   O: 0 to 2 P at 1.45–1.58 Å, 0 to 1 W at 1.68–2.14 Å

3) Pnma, 133.6 Å³ per formula unit, energy above the lowest 13.6 kJ/mol; a = 10.584 Å, b = 5.189 Å, c = 9.733 Å
   P: 4 O at 1.45–1.59 Å
   W: 6 O at 1.69–2.12 Å
   O: 0 to 2 P at 1.45–1.59 Å, 0 to 1 W at 1.69–2.12 Å

4) C2/m, 134.7 Å³ per formula unit, energy above the lowest 0.0 kJ/mol; a = 15.594 Å, b = 5.138 Å, c = 6.886 Å, β = 102.4 °
   P: 4 O at 1.46–1.58 Å
   W: 6 O at 1.69–2.13 Å
   O: 0 to 2 P at 1.46–1.58 Å, 0 to 1 W at 1.69–2.13 Å

5) Pnnm, 145.4 Å³ per formula unit, energy above the lowest 143.8 kJ/mol; a = 7.047 Å, b = 8.022 Å, c = 5.144 Å
   P: 4 O at 1.45–1.57 Å
   W: 6 O at 1.89 Å
   O: 1 P at 1.45–1.57 Å, 0 to 1 W at 1.89 Å

WP4O13 polymorphs (±12 kJ/mol)

A) P-1, 230.9 Å³ per formula unit, relative energy 0.0 kJ/mol
   P: 4 O at 1.44–1.62 Å
   W: 6 O at 1.87–1.92 Å
   O: 1 to 2 P at 1.44–1.62 Å, 0 to 1 W at 1.87–1.92 Å
B) P2_12_12_1, 228.9 Å³ per formula unit, relative energy 5.7 kJ/mol
   P: 4 O at 1.44–1.59 Å
   W: 6 O at 1.84–1.91 Å
   O: 1 to 2 P at 1.44–1.59 Å, 0 to 1 W at 1.84–1.91 Å